Crystal structures (calculated, ±0.05 eV/atom)

### PrAl
Space group Cmcm (No. 63), 16 atoms in the conventional cell
Cell: a = 9.170 Å, b = 7.637 Å, c = 5.663 Å
Pr ×8; neighbours 8 Al at 3.15–3.49 Å, 9 Pr at 3.27–4.97 Å
Al ×4; neighbours 2 Al at 2.74 Å, 8 Pr at 3.15–3.28 Å
Al ×4; neighbours 4 Al at 2.74–2.83 Å, 8 Pr at 3.38–3.49 Å
Volume 49.6 Å³ per formula unit, formation energy -0.466 eV/atom

---

### Mg16CrAl12
Space group R3m (No. 160), 87 atoms in the conventional cell
Cell: a = 14.659 Å, c = 9.149 Å
Mg ×9; neighbours 5 Al at 2.93–3.12 Å, 6 Mg at 3.06–3.22 Å, 1 Cr at 3.06 Å
Mg ×9; neighbours 6 Mg at 3.01–3.51 Å, 6 Al at 3.06–3.11 Å
Mg ×9; neighbours 5 Al at 2.91–3.14 Å, 7 Mg at 3.01–3.12 Å
Mg ×3; neighbours 1 Cr at 2.83 Å, 12 Al at 3.10–3.22 Å, 3 Mg at 3.11 Å
Mg ×18; neighbours 5 Al at 2.87–3.12 Å, 8 Mg at 3.02–3.51 Å
Al ×9; neighbours 3 Al at 2.68–2.75 Å, 8 Mg at 2.91–3.10 Å
Al ×9; neighbours 3 Al at 2.68–2.77 Å, 8 Mg at 2.92–3.22 Å
Al ×18; neighbours 3 Al at 2.66–2.77 Å, 7 Mg at 2.87–3.20 Å, 1 Cr at 2.89 Å
Cr ×3; neighbours 4 Mg at 2.83–3.06 Å, 6 Al at 2.89 Å
Volume 567.5 Å³ per formula unit, formation energy 0.000 eV/atom

Crystal structures (±0.05 eV per atom)

K3BrCl2
Space group P-3m1 (No. 164), 6 atoms in the conventional cell
Cell: a = 4.473 Å, c = 10.962 Å
K ×1; neighbours 6 Cl at 3.13 Å
K ×2; neighbours 3 Cl at 3.13 Å, 3 Br at 3.23 Å
Br ×1; neighbours 6 K at 3.23 Å
Cl ×2; neighbours 6 K at 3.13 Å
Volume 189.9 Å³ per formula unit, formation energy -13.05 eV per formula unit

Na3Ir
Space group I4/mmm (No. 139), 8 atoms in the conventional cell
Cell: a = 4.586 Å, c = 8.063 Å
Na ×4; neighbours 4 Ir at 3.05 Å, 10 Na at 3.05–4.03 Å
Na ×2; neighbours 8 Na at 3.05 Å, 4 Ir at 3.24 Å
Ir ×2; neighbours 12 Na at 3.05–3.24 Å
Volume 84.8 Å³ per formula unit, formation energy 2.60 eV per formula unit

ZnH2S2O8
Space group P2_1/c (No. 14), 26 atoms in the conventional cell
Cell: a = 4.859 Å, b = 8.321 Å, c = 7.966 Å, β = 118.06 °
Zn ×2; neighbours 6 O at 2.06–2.10 Å
H ×4; neighbours 1 O at 0.99 Å
S ×4; neighbours 4 O at 1.45–1.55 Å
O ×4; neighbours 1 S at 1.45 Å, 1 Zn at 2.06 Å
O ×4; neighbours 1 S at 1.46 Å, 1 Zn at 2.10 Å
O ×4; neighbours 1 S at 1.45 Å, 1 Zn at 2.06 Å
O ×4; neighbours 1 H at 0.99 Å, 1 S at 1.55 Å
Volume 142.1 Å³ per formula unit, formation energy -19.50 eV per formula unit

MgCu6Fe2SnS8
Space group Pmm2 (No. 25), 18 atoms in the conventional cell
Cell: a = 7.666 Å, b = 7.672 Å, c = 5.523 Å
Mg ×1; neighbours 4 S at 2.37–2.42 Å
Fe ×1; neighbours 4 S at 2.33–2.37 Å
Fe ×1; neighbours 4 S at 2.32–2.35 Å
Cu ×4; neighbours 4 S at 2.29–2.51 Å
Cu ×1; neighbours 4 S at 2.31–2.33 Å
Cu ×1; neighbours 4 S at 2.33–2.44 Å
Sn ×1; neighbours 4 S at 2.37–2.45 Å
S ×2; neighbours 3 Cu at 2.29–2.31 Å, 1 Sn at 2.37 Å
S ×2; neighbours 3 Cu at 2.33–2.37 Å, 1 Mg at 2.42 Å, 1 Sn at 2.45 Å
S ×2; neighbours 2 Fe at 2.35–2.37 Å, 1 Mg at 2.37 Å, 3 Cu at 2.44–2.51 Å
S ×2; neighbours 3 Cu at 2.31–2.33 Å, 2 Fe at 2.32 Å
Volume 324.8 Å³ per formula unit, formation energy -8.38 eV per formula unit

CdGd2Se4
Space group I-42d (No. 122), 28 atoms in the conventional cell
Cell: a = 8.572 Å, c = 8.966 Å
Gd ×8; neighbours 8 Se at 2.83–3.23 Å
Cd ×4; neighbours 4 Se at 2.76 Å
Se ×16; neighbours 1 Cd at 2.76 Å, 4 Gd at 2.83–3.23 Å
Volume 164.7 Å³ per formula unit, formation energy -11.68 eV per formula unit

YbPmCu2
Space group Fm-3m (No. 225), 16 atoms in the conventional cell
Cell: a = 6.989 Å
Yb ×4; neighbours 8 Cu at 3.03 Å, 6 Pm at 3.49 Å
Pm ×4; neighbours 8 Cu at 3.03 Å, 6 Yb at 3.49 Å, 12 Pm at 4.94 Å
Cu ×8; neighbours 4 Pm at 3.03 Å, 4 Yb at 3.03 Å
Volume 85.4 Å³ per formula unit, formation energy -0.62 eV per formula unit